Solid-state reactions, energies at 0 K (calculated, from a machine-learned potential)

2 AlCl3 + Gd2O3 -> Al2O3 + 2 GdCl3
Formation energies (kJ/mol): AlCl3 -711; Gd2O3 -1839; Al2O3 -1685; GdCl3 -1016.
ΔE = 1×(-1685) + 2×(-1016) − 2×(-711) − 1×(-1839) = -456 ± 20 kJ/mol

4 LuI3 + 3 ZrS2 -> 2 Lu2S3 + 3 ZrI4
Formation energies (kJ/mol): LuI3 -557.7; ZrS2 -504.4; Lu2S3 -1127.9; ZrI4 -498.3.
ΔE = 2×(-1127.9) + 3×(-498.3) − 4×(-557.7) − 3×(-504.4) ≈ -7 ± 60 kJ/mol

3 KCl + NdBr3 -> 3 KBr + NdCl3
Formation energies (kJ/mol): KCl -437; NdBr3 -842; KBr -387; NdCl3 -1038.
ΔE = 3×(-387) + 1×(-1038) − 3×(-437) − 1×(-842) = -46 ± 7 kJ/mol

3 KI + GaN -> K3N + GaI3
Formation energies (kJ/mol): KI -328.7; GaN -131.9; K3N 186.0; GaI3 -224.8.
ΔE = 1×(186.0) + 1×(-224.8) − 3×(-328.7) − 1×(-131.9) ≈ 1079 ± 30 kJ/mol

2 Gd2S3 + 3 ZrBr4 -> 4 GdBr3 + 3 ZrS2
Formation energies (kJ/mol): Gd2S3 -1155; ZrBr4 -697; GdBr3 -811; ZrS2 -504.
ΔE = 4×(-811) + 3×(-504) − 2×(-1155) − 3×(-697) = -355 ± 60 kJ/mol

3 CaCl2 + La2Te3 -> 3 CaTe + 2 LaCl3
Formation energies (kJ/mol): CaCl2 -800.9; La2Te3 -882.2; CaTe -365.5; LaCl3 -1075.6.
ΔE = 3×(-365.5) + 2×(-1075.6) − 3×(-800.9) − 1×(-882.2) ≈ 37 ± 40 kJ/mol

2 Na2Te + ZrS2 -> 2 Na2S + ZrTe2
Formation energies (kJ/mol): Na2Te -321.5; ZrS2 -504.4; Na2S -371.7; ZrTe2 -297.1.
ΔE = 2×(-371.7) + 1×(-297.1) − 2×(-321.5) − 1×(-504.4) ≈ 107 ± 30 kJ/mol

3 BeCl2 + 2 YF3 -> 3 BeF2 + 2 YCl3
Formation energies (kJ/mol): BeCl2 -501; YF3 -1734; BeF2 -1035; YCl3 -1018.
ΔE = 3×(-1035) + 2×(-1018) − 3×(-501) − 2×(-1734) = -170 ± 12 kJ/mol

2 Y2O3 + 3 HfCl4 -> 4 YCl3 + 3 HfO2
Formation energies (kJ/mol): Y2O3 -1924; HfCl4 -1003; YCl3 -1018; HfO2 -1122.
ΔE = 4×(-1018) + 3×(-1122) − 2×(-1924) − 3×(-1003) = -581 ± 40 kJ/mol

CaI2 + ZnF2 -> CaF2 + ZnI2
Formation energies (kJ/mol): CaI2 -537; ZnF2 -773; CaF2 -1233; ZnI2 -217.
ΔE = 1×(-1233) + 1×(-217) − 1×(-537) − 1×(-773) = -140 ± 4 kJ/mol